## Crystal structures (calculated, machine-learned potential, ±5 kJ/mol per atom)

KNd2Br5
Space group P2_1/c (No. 14), 32 atoms in the conventional cell
Cell: a = 9.248 Å, b = 8.250 Å, c = 13.258 Å, β = 90.04 °
K ×4; neighbours 8 Br at 3.26–3.73 Å
Nd ×4; neighbours 8 Br at 3.15–3.24 Å
Nd ×4; neighbours 7 Br at 3.02–3.18 Å
Br ×4; neighbours 2 Nd at 3.02–3.08 Å, 2 K at 3.26–3.32 Å
Br ×4; neighbours 3 Nd at 3.10–3.24 Å, 2 K at 3.47–3.73 Å
Br ×4; neighbours 3 Nd at 3.15–3.20 Å, 2 K at 3.40–3.42 Å
Br ×4; neighbours 3 Nd at 3.16–3.18 Å, 2 K at 3.41–3.48 Å
Br ×4; neighbours 4 Nd at 3.07–3.19 Å
Volume 252.9 Å³ per formula unit, formation energy -1565 kJ/mol

Li2MgSiO4
Space group Pna2_1 (No. 33), 32 atoms in the conventional cell
Cell: a = 10.639 Å, b = 4.973 Å, c = 6.247 Å
Li ×4; neighbours 4 O at 1.93–1.99 Å
Li ×4; neighbours 4 O at 1.91–2.06 Å
Mg ×4; neighbours 4 O at 1.93–1.98 Å
Si ×4; neighbours 4 O at 1.62 Å
O ×4; neighbours 1 Si at 1.62 Å, 2 Li at 1.93–2.06 Å, 1 Mg at 1.94 Å
O ×4; neighbours 1 Si at 1.64 Å, 1 Mg at 1.93 Å, 2 Li at 1.99 Å
O ×4; neighbours 1 Si at 1.64 Å, 1 Mg at 1.98 Å, 2 Li at 1.99–2.02 Å
O ×4; neighbours 1 Si at 1.63 Å, 2 Li at 1.91 Å, 1 Mg at 1.93 Å
Volume 82.6 Å³ per formula unit, formation energy -2278 kJ/mol

ZrCo5Si3
Space group P6_3/m (No. 176), 54 atoms in the conventional cell
Cell: a = 14.501 Å, c = 3.618 Å
Zr ×6; neighbours 6 Si at 2.80–2.84 Å, 12 Co at 2.90–3.43 Å, 2 Zr at 3.62 Å
Co ×6; neighbours 5 Si at 2.25–2.36 Å, 6 Co at 2.59–2.68 Å, 2 Zr at 3.21–3.25 Å
Co ×6; neighbours 4 Si at 2.25–2.31 Å, 5 Co at 2.47–2.66 Å, 3 Zr at 2.94–3.11 Å
Co ×6; neighbours 4 Si at 2.21–2.28 Å, 5 Co at 2.51–2.76 Å, 3 Zr at 2.99–3.07 Å
Co ×6; neighbours 4 Si at 2.26–2.31 Å, 5 Co at 2.47–2.68 Å, 3 Zr at 2.90–3.13 Å
Co ×6; neighbours 3 Si at 2.26–2.41 Å, 9 Co at 2.49–2.97 Å, 1 Zr at 3.43 Å
Si ×6; neighbours 6 Co at 2.26–2.36 Å, 2 Si at 2.64 Å, 2 Zr at 2.83 Å
Si ×6; neighbours 7 Co at 2.21–2.41 Å, 2 Zr at 2.84 Å
Si ×6; neighbours 7 Co at 2.25–2.31 Å, 2 Zr at 2.80 Å
Volume 109.8 Å³ per formula unit, formation energy -519 kJ/mol

MgBi4W2O12
Space group P1 (No. 1), 19 atoms in the conventional cell
Cell: a = 5.362 Å, b = 5.803 Å, c = 8.622 Å, α = 101.29 °, β = 92.30 °, γ = 90.69 °
Mg ×1; neighbours 5 O at 1.95–2.32 Å
Bi ×1; neighbours 5 O at 2.14–2.60 Å
Bi ×1; neighbours 6 O at 2.15–2.75 Å
Bi ×1; neighbours 6 O at 2.16–2.81 Å
Bi ×1; neighbours 6 O at 2.12–2.75 Å
W ×1; neighbours 6 O at 1.90–2.19 Å
W ×1; neighbours 6 O at 1.85–2.25 Å
O ×1; neighbours 1 W at 1.98 Å, 2 Bi at 2.27–2.37 Å
O ×1; neighbours 1 Mg at 1.96 Å, 1 W at 1.99 Å, 1 Bi at 2.13 Å
O ×1; neighbours 1 W at 1.85 Å, 2 Bi at 2.28–2.81 Å
O ×1; neighbours 1 W at 1.88 Å, 1 Mg at 1.95 Å, 2 Bi at 2.60–2.73 Å
O ×1; neighbours 2 W at 1.88–2.01 Å
O ×1; neighbours 2 W at 1.97–2.01 Å, 1 Bi at 2.59 Å
O ×1; neighbours 4 Bi at 2.12–2.37 Å
O ×1; neighbours 1 Mg at 2.09 Å, 3 Bi at 2.14–2.55 Å
O ×1; neighbours 4 Bi at 2.16–2.75 Å
O ×1; neighbours 2 W at 2.00–2.19 Å, 1 Mg at 2.00 Å
O ×1; neighbours 2 W at 1.90–2.25 Å, 1 Mg at 2.32 Å, 1 Bi at 2.75 Å
O ×1; neighbours 3 Bi at 2.12–2.25 Å
Volume 262.8 Å³ per formula unit, formation energy -3004 kJ/mol


## Crystal structures (±0.7 kcal/mol per atom)

Li3MnCPO7
Space group P2_1/c (No. 14), 52 atoms in the conventional cell
Cell: a = 8.606 Å, b = 6.407 Å, c = 9.398 Å, β = 92.83 °
Li ×4 at 0.3855 0.7773 0.1395; neighbours 4 O at 1.89–2.27 Å
Li ×4 at 0.2040 0.5178 0.8843; neighbours 5 O at 1.99–2.41 Å
Li ×4 at 0.1281 0.2366 0.1370; neighbours 5 O at 1.97–2.13 Å
Mn ×4 at 0.2529 0.0158 0.8637; neighbours 6 O at 2.13–2.27 Å
P ×4 at 0.0905 0.7599 0.1079; neighbours 4 O at 1.53–1.55 Å
C ×4 at 0.4514 0.2668 0.1086; neighbours 3 O at 1.27–1.30 Å
O ×4 at 0.4366 0.3206 0.2384; neighbours 1 C at 1.28 Å, 1 Li at 1.89 Å, 1 Mn at 2.27 Å
O ×4 at 0.4090 0.7677 0.9342; neighbours 1 C at 1.30 Å, 2 Li at 1.95–2.41 Å, 1 Mn at 2.16 Å
O ×4 at 0.3346 0.2469 0.0215; neighbours 1 C at 1.27 Å, 2 Li at 2.13–2.41 Å, 1 Mn at 2.19 Å
O ×4 at 0.1880 0.9375 0.1748; neighbours 1 P at 1.53 Å, 3 Li at 1.99–2.03 Å
O ×4 at 0.1789 0.5580 0.1482; neighbours 1 P at 1.54 Å, 2 Li at 2.11–2.27 Å, 1 Mn at 2.15 Å
O ×4 at 0.0776 0.2497 0.8462; neighbours 1 P at 1.53 Å, 2 Li at 2.04–2.06 Å, 1 Mn at 2.13 Å
O ×4 at 0.0872 0.7815 0.9440; neighbours 1 P at 1.55 Å, 2 Li at 1.97–2.06 Å, 1 Mn at 2.23 Å
Volume 129.4 Å³ per formula unit, formation energy -697 kcal/mol

AuClO
Space group R-3 (No. 148), 54 atoms in the conventional cell
Cell: a = 13.540 Å, c = 6.396 Å
Au ×18 at 0.2750 0.1970 0.4934; neighbours 3 O at 1.98–2.05 Å, 1 Cl at 2.24 Å
Cl ×18 at 0.4012 0.8488 0.4688; neighbours 1 Au at 2.24 Å
O ×18 at 0.2412 0.3222 0.4512; neighbours 3 Au at 1.98–2.05 Å
Volume 56.4 Å³ per formula unit, formation energy -14 kcal/mol

NiCeO3
Space group Pnma (No. 62), 20 atoms in the conventional cell
Cell: a = 5.704 Å, b = 7.542 Å, c = 5.237 Å
Ce ×4 at 0.9195 0.2500 0.5246; neighbours 9 O at 2.20–3.25 Å
Ni ×4 at 0.5000 0.5000 0.5000; neighbours 6 O at 2.02–2.07 Å
O ×4 at 0.4514 0.7500 0.6285; neighbours 2 Ni at 2.02 Å, 3 Ce at 2.20–3.25 Å
O ×8 at 0.1867 0.0634 0.6792; neighbours 2 Ni at 2.05–2.07 Å, 3 Ce at 2.23–2.66 Å
Volume 56.3 Å³ per formula unit, formation energy -313 kcal/mol

CaHf4O9
Space group P-1 (No. 2), 112 atoms in the conventional cell
Cell: a = 11.411 Å, b = 11.430 Å, c = 11.974 Å, α = 67.77 °, β = 67.55 °, γ = 78.66 °
Ca ×2 at 0.8871 0.5134 0.1485; neighbours 8 O at 2.30–2.63 Å
Ca ×2 at 0.4874 0.1144 0.3492; neighbours 8 O at 2.30–2.67 Å
Ca ×2 at 0.0649 0.9349 0.2483; neighbours 8 O at 2.27–2.51 Å
Ca ×2 at 0.5637 0.4382 0.2462; neighbours 8 O at 2.31–2.63 Å
Hf ×2 at 0.3775 0.9969 0.1720; neighbours 8 O at 2.03–2.96 Å
Hf ×2 at 0.0633 0.1527 0.9334; neighbours 7 O at 2.10–2.26 Å
Hf ×2 at 0.8485 0.9389 0.5640; neighbours 7 O at 2.09–2.24 Å
Hf ×2 at 0.1851 0.8124 0.7528; neighbours 6 O at 2.03–2.11 Å
Hf ×2 at 0.6971 0.0676 0.0524; neighbours 7 O at 2.09–2.24 Å
Hf ×2 at 0.4221 0.7926 0.4528; neighbours 6 O at 1.98–2.18 Å
Hf ×2 at 0.5121 0.6666 0.9516; neighbours 7 O at 2.06–2.31 Å
Hf ×2 at 0.6793 0.3040 0.7260; neighbours 7 O at 2.04–2.83 Å
Hf ×2 at 0.8832 0.7437 0.8494; neighbours 7 O at 2.01–2.22 Å
Hf ×2 at 0.0118 0.6167 0.3241; neighbours 7 O at 2.06–2.60 Å
Hf ×2 at 0.7490 0.6414 0.6233; neighbours 7 O at 2.08–2.27 Å
Hf ×2 at 0.6649 0.5194 0.4485; neighbours 7 O at 2.05–2.27 Å
Hf ×2 at 0.7464 0.8833 0.3497; neighbours 7 O at 2.04–2.23 Å
Hf ×2 at 0.6416 0.7505 0.1203; neighbours 7 O at 2.06–2.27 Å
Hf ×2 at 0.0639 0.6968 0.5513; neighbours 7 O at 2.10–2.20 Å
Hf ×2 at 0.2119 0.5813 0.0501; neighbours 6 O at 2.02–2.10 Å
O ×2 at 0.2725 0.6863 0.4712; neighbours 4 Hf at 2.17–2.26 Å
O ×2 at 0.9022 0.5541 0.9224; neighbours 2 Hf at 2.01–2.07 Å, 2 Ca at 2.30–2.51 Å
O ×2 at 0.6025 0.9394 0.0243; neighbours 4 Hf at 2.08–2.63 Å
O ×2 at 0.5533 0.9043 0.4241; neighbours 2 Hf at 2.00–2.04 Å, 2 Ca at 2.30–2.50 Å
O ×2 at 0.1047 0.9539 0.0234; neighbours 3 Hf at 2.09–2.26 Å, 1 Ca at 2.48 Å
O ×2 at 0.6517 0.4930 0.6371; neighbours 3 Hf at 2.04–2.13 Å, 1 Ca at 2.46 Å
O ×2 at 0.5139 0.3425 0.8622; neighbours 3 Hf at 2.07–2.15 Å, 1 Ca at 2.51 Å
O ×2 at 0.5173 0.3940 0.4912; neighbours 3 Hf at 2.04–2.21 Å, 1 Ca at 2.63 Å
O ×2 at 0.3291 0.4196 0.7379; neighbours 2 Hf at 2.05–2.11 Å, 2 Ca at 2.32–2.45 Å
O ×2 at 0.6374 0.2230 0.3644; neighbours 2 Hf at 1.98–2.04 Å, 2 Ca at 2.40–2.49 Å
O ×2 at 0.6041 0.4865 0.0119; neighbours 3 Hf at 2.04–2.21 Å, 1 Ca at 2.52 Å
O ×2 at 0.3188 0.2710 0.0588; neighbours 4 Hf at 2.12–2.96 Å
O ×2 at 0.4213 0.3263 0.2370; neighbours 2 Hf at 2.06–2.10 Å, 2 Ca at 2.31–2.42 Å
O ×2 at 0.6764 0.0409 0.6228; neighbours 3 Hf at 2.08–2.18 Å, 1 Ca at 2.67 Å
O ×2 at 0.0610 0.3969 0.4776; neighbours 4 Hf at 2.09–2.60 Å
O ×2 at 0.0069 0.8518 0.8729; neighbours 3 Hf at 2.07–2.20 Å, 1 Ca at 2.48 Å
O ×2 at 0.8706 0.7376 0.6711; neighbours 4 Hf at 2.19–2.27 Å
O ×2 at 0.7223 0.6843 0.4429; neighbours 3 Hf at 2.08–2.15 Å
O ×2 at 0.2850 0.8718 0.1493; neighbours 3 Hf at 2.08–2.18 Å, 1 Ca at 2.43 Å
O ×2 at 0.5038 0.1167 0.1443; neighbours 3 Hf at 2.03–2.31 Å, 1 Ca at 2.38 Å
O ×2 at 0.7815 0.3652 0.1334; neighbours 2 Hf at 2.02 Å, 2 Ca at 2.36–2.48 Å
O ×2 at 0.9614 0.3251 0.8760; neighbours 3 Hf at 2.09–2.14 Å, 1 Ca at 2.63 Å
O ×2 at 0.7209 0.0712 0.2173; neighbours 3 Hf at 2.06–2.18 Å, 1 Ca at 2.59 Å
O ×2 at 0.5385 0.1922 0.7420; neighbours 4 Hf at 2.14–2.25 Å
O ×2 at 0.8744 0.2832 0.6505; neighbours 3 Hf at 2.06–2.18 Å, 1 Ca at 2.42 Å
O ×2 at 0.8110 0.4699 0.7553; neighbours 4 Hf at 2.10–2.83 Å
O ×2 at 0.1902 0.0735 0.2388; neighbours 3 Hf at 2.11–2.18 Å, 1 Ca at 2.28 Å
O ×2 at 0.1637 0.2730 0.9562; neighbours 3 Hf at 2.06–2.12 Å, 1 Ca at 2.36 Å
O ×2 at 0.7357 0.8695 0.1729; neighbours 4 Hf at 2.18–2.27 Å
O ×2 at 0.0740 0.1915 0.7383; neighbours 3 Hf at 2.09–2.19 Å, 1 Ca at 2.27 Å
O ×2 at 0.0471 0.8950 0.4754; neighbours 3 Hf at 2.10–2.24 Å, 1 Ca at 2.51 Å
O ×2 at 0.8535 0.0087 0.3716; neighbours 3 Hf at 2.11–2.20 Å, 1 Ca at 2.48 Å
O ×2 at 0.8792 0.4941 0.3599; neighbours 3 Hf at 2.08–2.27 Å, 1 Ca at 2.42 Å
O ×2 at 0.0750 0.7216 0.7120; neighbours 3 Hf at 2.06–2.22 Å, 1 Ca at 2.63 Å
O ×2 at 0.6839 0.2649 0.9984; neighbours 3 Hf at 2.09–2.15 Å
O ×2 at 0.2722 0.1627 0.4561; neighbours 3 Hf at 2.08–2.11 Å, 1 Ca at 2.36 Å
Volume 166.7 Å³ per formula unit, formation energy -1233 kcal/mol